# Crystal structures (calculated, ±0.03 eV per atom)

NaSiSbO5
Space group Pna2_1 (No. 33), 64 atoms in the conventional cell
Cell: a = 12.748 Å, b = 6.296 Å, c = 10.559 Å
Na ×4; neighbours 6 O at 2.40–3.00 Å
Na ×4; neighbours 7 O at 2.46–2.98 Å
Si ×4; neighbours 4 O at 1.61–1.63 Å
Si ×4; neighbours 4 O at 1.62–1.63 Å
Sb ×4; neighbours 6 O at 1.95–1.98 Å
Sb ×4; neighbours 6 O at 1.92–1.99 Å
O ×4; neighbours 2 Sb at 1.94 Å, 1 Na at 2.49 Å
O ×4; neighbours 2 Sb at 1.96 Å, 2 Na at 2.51–2.75 Å
O ×4; neighbours 1 Si at 1.62 Å, 1 Sb at 1.95 Å, 1 Na at 2.46 Å
O ×4; neighbours 1 Si at 1.63 Å, 1 Sb at 1.95 Å, 2 Na at 2.52–2.98 Å
O ×4; neighbours 1 Si at 1.62 Å, 1 Sb at 1.95 Å, 1 Na at 3.00 Å
O ×4; neighbours 1 Si at 1.61 Å, 1 Sb at 1.92 Å
O ×4; neighbours 1 Si at 1.61 Å, 1 Sb at 1.95 Å, 2 Na at 2.58–2.87 Å
O ×4; neighbours 1 Si at 1.63 Å, 1 Sb at 1.99 Å, 2 Na at 2.40–2.70 Å
O ×4; neighbours 1 Si at 1.63 Å, 1 Sb at 1.96 Å, 1 Na at 2.57 Å
O ×4; neighbours 1 Si at 1.62 Å, 1 Sb at 1.98 Å, 1 Na at 2.49 Å
Volume 105.9 Å³ per formula unit, formation energy -18.84 eV per formula unit

---

NaSr3SbO6
Space group R-3c (No. 167), 66 atoms in the conventional cell
Cell: a = 9.718 Å, c = 11.539 Å
Na ×6; neighbours 6 O at 2.38 Å, 2 Sb at 2.88 Å
Sr ×18; neighbours 8 O at 2.51–2.86 Å
Sb ×6; neighbours 6 O at 2.00 Å, 2 Na at 2.88 Å
O ×36; neighbours 1 Sb at 2.00 Å, 1 Na at 2.38 Å, 4 Sr at 2.51–2.86 Å
Volume 157.3 Å³ per formula unit, formation energy -29.55 eV per formula unit
Same arrangement of atoms: Ca3CoMnO6

---

NaSr4Sb3O12
Space group P2_1/c (No. 14), 40 atoms in the conventional cell
Cell: a = 8.064 Å, b = 8.053 Å, c = 11.379 Å, β = 134.83 °
Na ×2; neighbours 6 O at 2.22 Å
Sr ×4; neighbours 12 O at 2.52–3.34 Å
Sr ×4; neighbours 11 O at 2.51–3.37 Å
Sb ×2; neighbours 6 O at 1.88–2.06 Å
Sb ×2; neighbours 6 O at 1.88–2.06 Å
Sb ×2; neighbours 6 O at 1.88–2.06 Å
O ×4; neighbours 2 Sb at 2.06 Å, 4 Sr at 2.54–3.37 Å
O ×4; neighbours 2 Sb at 2.05 Å, 4 Sr at 2.52–3.20 Å
O ×4; neighbours 2 Sb at 2.06 Å, 4 Sr at 2.51–3.32 Å
O ×4; neighbours 1 Sb at 1.88 Å, 1 Na at 2.22 Å, 4 Sr at 2.52–3.19 Å
O ×4; neighbours 1 Sb at 1.88 Å, 1 Na at 2.23 Å, 3 Sr at 2.53–2.85 Å
O ×4; neighbours 1 Sb at 1.88 Å, 1 Na at 2.23 Å, 4 Sr at 2.58–3.34 Å
Volume 262.0 Å³ per formula unit, formation energy -49.40 eV per formula unit

---

# Crystal structures (±0.7 kcal/mol per atom)

### NaSrZrSbO6
Space group F-43m (No. 216), 40 atoms in the conventional cell
Cell: a = 8.022 Å
Na ×4 at 0.2500 0.7500 0.7500; neighbours 12 O at 2.84 Å
Sr ×4 at 0.2500 0.7500 0.2500; neighbours 12 O at 2.84 Å
Zr ×4 at 0.5000 0.5000 0.5000; neighbours 6 O at 2.06 Å
Sb ×4 at 0.0000 0.0000 0.0000; neighbours 6 O at 1.95 Å
O ×24 at 0.2564 0.0000 0.5000; neighbours 1 Sb at 1.95 Å, 1 Zr at 2.06 Å, 2 Sr at 2.84 Å, 2 Na at 2.84 Å
Volume 129.1 Å³ per formula unit, formation energy -639 kcal/mol

### NaScO2
Space group R-3m (No. 166), 12 atoms in the conventional cell
Cell: a = 3.149 Å, c = 16.170 Å
Na ×3 at 0.6667 0.3333 0.8333; neighbours 6 O at 2.42 Å
Sc ×3 at 0.0000 0.0000 0.0000; neighbours 6 O at 2.13 Å
O ×6 at 0.0000 0.0000 0.7347; neighbours 3 Sc at 2.13 Å, 3 Na at 2.42 Å
Volume 46.3 Å³ per formula unit, formation energy -297 kcal/mol

### Na2ScSiO5
Space group Pca2_1 (No. 29), 72 atoms in the conventional cell
Cell: a = 14.103 Å, b = 5.002 Å, c = 12.131 Å
Na ×4 at 0.4956 0.9810 0.0425; neighbours 7 O at 2.22–2.95 Å
Na ×4 at 0.7439 0.5030 0.2485; neighbours 7 O at 2.29–2.90 Å
Na ×4 at 0.8573 0.9810 0.3392; neighbours 7 O at 2.23–2.79 Å
Na ×4 at 0.6187 0.5165 0.4808; neighbours 7 O at 2.32–2.86 Å
Sc ×4 at 0.7585 0.9720 0.0838; neighbours 6 O at 2.03–2.15 Å
Sc ×4 at 0.9827 0.4615 0.2400; neighbours 6 O at 1.96–2.55 Å
Si ×4 at 0.6266 0.4520 0.0018; neighbours 4 O at 1.63–1.65 Å
Si ×4 at 0.1208 0.9570 0.3229; neighbours 4 O at 1.61–1.63 Å
O ×4 at 0.5320 0.5348 0.0728; neighbours 1 Si at 1.64 Å, 1 Sc at 2.14 Å, 3 Na at 2.32–2.84 Å
O ×4 at 0.7245 0.5801 0.0529; neighbours 1 Si at 1.64 Å, 1 Sc at 2.05 Å, 2 Na at 2.40–2.42 Å
O ×4 at 0.6153 0.5284 0.8703; neighbours 1 Si at 1.65 Å, 1 Sc at 2.13 Å, 3 Na at 2.33–2.79 Å
O ×4 at 0.6412 0.1299 0.0121; neighbours 1 Si at 1.63 Å, 1 Sc at 2.03 Å, 2 Na at 2.22 Å
O ×4 at 0.0242 0.1263 0.3082; neighbours 1 Si at 1.61 Å, 1 Sc at 1.96 Å, 2 Na at 2.49–2.95 Å
O ×4 at 0.1549 0.9887 0.4495; neighbours 1 Si at 1.62 Å, 1 Sc at 2.05 Å, 3 Na at 2.40–2.61 Å
O ×4 at 0.2060 0.0433 0.2422; neighbours 1 Si at 1.61 Å, 1 Sc at 2.06 Å, 3 Na at 2.33–2.79 Å
O ×4 at 0.0970 0.6416 0.3030; neighbours 1 Si at 1.63 Å, 1 Sc at 2.00 Å, 2 Na at 2.29–2.32 Å
O ×4 at 0.8754 0.1609 0.1656; neighbours 1 O at 1.53 Å, 2 Sc at 2.14–2.32 Å, 4 Na at 2.31–2.86 Å
O ×4 at 0.8889 0.8568 0.1633; neighbours 1 O at 1.53 Å, 2 Sc at 2.15–2.55 Å, 4 Na at 2.25–2.90 Å
Volume 107.0 Å³ per formula unit, formation energy -590 kcal/mol

### Na3ScSi2O7
Space group Pnma (No. 62), 52 atoms in the conventional cell
Cell: a = 9.312 Å, b = 13.014 Å, c = 5.326 Å
Na ×8 at 0.3468 0.4060 0.5191; neighbours 7 O at 2.32–3.03 Å
Na ×4 at 0.9802 0.7500 0.4828; neighbours 7 O at 2.33–3.04 Å
Sc ×4 at 0.5000 0.0000 0.0000; neighbours 6 O at 2.05–2.14 Å
Si ×8 at 0.1761 0.1316 0.0130; neighbours 4 O at 1.61–1.66 Å
O ×8 at 0.3470 0.1203 0.9717; neighbours 1 Si at 1.61 Å, 1 Sc at 2.12 Å, 3 Na at 2.33–2.94 Å
O ×8 at 0.0905 0.4415 0.8207; neighbours 1 Si at 1.61 Å, 1 Sc at 2.05 Å, 4 Na at 2.32–3.04 Å
O ×8 at 0.8701 0.6076 0.7004; neighbours 1 Si at 1.62 Å, 1 Sc at 2.14 Å, 3 Na at 2.34–3.03 Å
O ×4 at 0.8761 0.7500 0.0603; neighbours 2 Si at 1.66 Å, 1 Na at 2.45 Å
Volume 161.3 Å³ per formula unit, formation energy -905 kcal/mol

### Na4Sc2Si4O13
Space group Pna2_1 (No. 33), 92 atoms in the conventional cell
Cell: a = 14.118 Å, b = 5.259 Å, c = 14.374 Å
Na ×4 at 0.4482 0.8077 0.7886; neighbours 8 O at 2.27–3.04 Å
Na ×4 at 0.9214 0.1744 0.0841; neighbours 9 O at 2.40–2.90 Å
Na ×4 at 0.8026 0.7793 0.1642; neighbours 7 O at 2.24–2.86 Å
Na ×4 at 0.1701 0.8262 0.3776; neighbours 8 O at 2.36–3.04 Å
Sc ×4 at 0.8301 0.6891 0.5788; neighbours 6 O at 2.01–2.21 Å
Sc ×4 at 0.5792 0.3500 0.8735; neighbours 6 O at 2.02–2.19 Å
Si ×4 at 0.0229 0.3504 0.5005; neighbours 4 O at 1.59–1.66 Å
Si ×4 at 0.4414 0.3000 0.6806; neighbours 4 O at 1.60–1.68 Å
Si ×4 at 0.2266 0.3270 0.4538; neighbours 4 O at 1.60–1.67 Å
Si ×4 at 0.6934 0.8270 0.7717; neighbours 4 O at 1.60–1.68 Å
O ×4 at 0.6462 0.8828 0.1587; neighbours 1 Si at 1.60 Å, 1 Sc at 2.01 Å, 2 Na at 2.28–2.81 Å
O ×4 at 0.1267 0.4838 0.4759; neighbours 2 Si at 1.66 Å, 3 Na at 2.37–3.04 Å
O ×4 at 0.2719 0.5656 0.0105; neighbours 1 Si at 1.60 Å, 1 Sc at 2.20 Å, 3 Na at 2.40–2.68 Å
O ×4 at 0.4674 0.7944 0.1134; neighbours 2 Si at 1.65–1.68 Å, 3 Na at 2.47–2.90 Å
O ×4 at 0.2234 0.6809 0.6631; neighbours 1 Si at 1.62 Å, 1 Sc at 2.05 Å, 3 Na at 2.45–2.86 Å
O ×4 at 0.6750 0.1142 0.8063; neighbours 1 Si at 1.61 Å, 1 Sc at 2.07 Å, 2 Na at 2.24–2.43 Å
O ×4 at 0.6056 0.6378 0.7837; neighbours 1 Si at 1.60 Å, 1 Sc at 2.02 Å, 3 Na at 2.40–2.90 Å
O ×4 at 0.0321 0.7538 0.2887; neighbours 1 Si at 1.62 Å, 1 Sc at 2.05 Å, 3 Na at 2.36–2.93 Å
O ×4 at 0.8092 0.9651 0.4697; neighbours 1 Si at 1.61 Å, 2 Sc at 2.16–2.18 Å, 1 Na at 2.82 Å
O ×4 at 0.4266 0.5940 0.6530; neighbours 1 Si at 1.61 Å, 1 Sc at 2.07 Å, 2 Na at 2.27–2.40 Å
O ×4 at 0.5547 0.0718 0.9840; neighbours 1 Si at 1.62 Å, 2 Sc at 2.19–2.21 Å, 1 Na at 2.72 Å
O ×4 at 0.7826 0.7280 0.8405; neighbours 2 Si at 1.66–1.68 Å, 3 Na at 2.46–3.04 Å
O ×4 at 0.4837 0.5934 0.9429; neighbours 1 Si at 1.59 Å, 1 Sc at 2.11 Å, 3 Na at 2.54–2.75 Å
Volume 266.8 Å³ per formula unit, formation energy -1670 kcal/mol

### Na6ScTa3Si6O24
Space group P1 (No. 1), 120 atoms in the conventional cell
Cell: a = 8.954 Å, b = 8.961 Å, c = 21.914 Å, α = 89.83 °, β = 89.90 °, γ = 60.02 °
Na: neighbours 6 to 8 O at 2.33–3.04 Å
Sc: neighbours 6 O at 2.00–2.17 Å
Ta: neighbours 6 O at 1.88–2.05 Å
Si: neighbours 4 O at 1.58–1.67 Å
O: neighbours 1 Si at 1.58–1.67 Å, 0 to 1 Sc at 2.00–2.17 Å, 0 to 3 Na at 2.33–3.04 Å, 0 to 1 Ta at 1.88–2.05 Å
Volume 507.7 Å³ per formula unit, formation energy -2772 kcal/mol